Relaxed crystal structures (calculated, from a machine-learned potential, ±0.05 eV/atom)

### Ag4Mn3O8
Space group P1 (No. 1), 60 atoms in the conventional cell
Cell: a = 8.836 Å, b = 8.845 Å, c = 8.900 Å, α = 90.58 °, β = 90.56 °, γ = 90.22 °
Mn ×1 at 0.1272 0.0913 0.1724; neighbours 6 O at 1.87–1.96 Å
Mn ×1 at 0.3338 0.1307 0.4261; neighbours 6 O at 1.87–1.96 Å
Mn ×1 at 0.5894 0.1686 0.6323; neighbours 6 O at 1.87–1.98 Å
Mn ×1 at 0.0845 0.3397 0.3838; neighbours 6 O at 1.86–1.97 Å
Mn ×1 at 0.8346 0.3825 0.5895; neighbours 6 O at 1.86–1.96 Å
Mn ×1 at 0.6271 0.4243 0.8386; neighbours 6 O at 1.87–1.96 Å
Mn ×1 at 0.8764 0.5914 0.3436; neighbours 6 O at 1.86–1.98 Å
Mn ×1 at 0.6666 0.6306 0.0924; neighbours 6 O at 1.87–1.97 Å
Mn ×1 at 0.4184 0.6740 0.8808; neighbours 6 O at 1.86–1.97 Å
Mn ×1 at 0.9219 0.8360 0.1325; neighbours 6 O at 1.87–1.95 Å
Mn ×1 at 0.1664 0.8817 0.9210; neighbours 6 O at 1.86–1.98 Å
Mn ×1 at 0.3756 0.9232 0.6747; neighbours 6 O at 1.86–1.96 Å
Ag ×1 at 0.9582 0.1392 0.8068; neighbours 3 O at 2.23–2.61 Å
Ag ×1 at 0.3947 0.2065 0.9888; neighbours 4 O at 2.26–2.59 Å
Ag ×1 at 0.1043 0.6558 0.6300; neighbours 5 O at 2.39–2.75 Å
Ag ×1 at 0.4077 0.5291 0.5205; neighbours 3 O at 2.14–2.39 Å
Ag ×1 at 0.7984 0.7839 0.7301; neighbours 4 O at 2.29–2.51 Å
Ag ×1 at 0.7396 0.0866 0.3120; neighbours 3 O at 2.11–2.75 Å
Ag ×1 at 0.2322 0.7423 0.3523; neighbours 3 O at 2.15–2.35 Å
Ag ×1 at 0.2733 0.4835 0.1303; neighbours 4 O at 2.26–2.67 Å
Ag ×1 at 0.8576 0.2913 0.0790; neighbours 5 O at 2.18–2.70 Å
Ag ×1 at 0.9734 0.9598 0.5337; neighbours 4 O at 2.28–2.50 Å
Ag ×1 at 0.6202 0.8024 0.4558; neighbours 4 O at 2.24–2.76 Å
Ag ×1 at 0.2301 0.3545 0.7412; neighbours 3 O at 2.13–2.40 Å
Ag ×1 at 0.0143 0.5301 0.9071; neighbours 3 O at 2.14–2.37 Å
Ag ×1 at 0.4697 0.9039 0.1829; neighbours 5 O at 2.18–2.73 Å
Ag ×1 at 0.6755 0.0190 0.9513; neighbours 3 O at 2.12–2.75 Å
Ag ×1 at 0.5486 0.3620 0.2723; neighbours 4 O at 2.27–2.57 Å
O ×1 at 0.9197 0.0461 0.1595; neighbours 2 Mn at 1.87 Å, 2 Ag at 2.13–2.36 Å
O ×1 at 0.1516 0.0918 0.9628; neighbours 2 Mn at 1.88–1.90 Å, 2 Ag at 2.23–2.38 Å
O ×1 at 0.3346 0.1065 0.2167; neighbours 2 Mn at 1.87 Å, 2 Ag at 2.18–2.29 Å
O ×1 at 0.1164 0.1202 0.3911; neighbours 3 Mn at 1.94–1.96 Å, 1 Ag at 2.30 Å
O ×1 at 0.3676 0.1420 0.6434; neighbours 3 Mn at 1.96–1.98 Å, 1 Ag at 2.40 Å
O ×1 at 0.5440 0.1590 0.4266; neighbours 2 Mn at 1.87 Å, 2 Ag at 2.11–2.27 Å
O ×1 at 0.7985 0.1700 0.6048; neighbours 2 Mn at 1.87–1.91 Å, 3 Ag at 2.29–2.75 Å
O ×1 at 0.5992 0.2142 0.8380; neighbours 2 Mn at 1.87 Å, 2 Ag at 2.12–2.26 Å
O ×1 at 0.1001 0.3014 0.1741; neighbours 2 Mn at 1.87–1.90 Å, 2 Ag at 2.26–2.30 Å
O ×1 at 0.2952 0.3395 0.4106; neighbours 2 Mn at 1.88 Å, 2 Ag at 2.17–2.57 Å
O ×1 at 0.0425 0.3502 0.5890; neighbours 2 Mn at 1.86 Å, 1 Ag at 2.13 Å
O ×1 at 0.8637 0.3701 0.3717; neighbours 3 Mn at 1.96–1.98 Å, 1 Ag at 2.69 Å
O ×1 at 0.6157 0.3903 0.6212; neighbours 3 Mn at 1.96–1.98 Å, 1 Ag at 2.39 Å
O ×1 at 0.8348 0.4063 0.7996; neighbours 2 Mn at 1.88 Å, 3 Ag at 2.14–2.70 Å
O ×1 at 0.6517 0.4234 0.0479; neighbours 2 Mn at 1.87 Å, 2 Ag at 2.18–2.27 Å
O ×1 at 0.4183 0.4633 0.8543; neighbours 2 Mn at 1.88 Å, 2 Ag at 2.15–2.59 Å
O ×1 at 0.0846 0.5474 0.3550; neighbours 2 Mn at 1.86–1.88 Å, 3 Ag at 2.16–2.67 Å
O ×1 at 0.8514 0.5920 0.5521; neighbours 2 Mn at 1.87–1.89 Å, 2 Ag at 2.36–2.40 Å
O ×1 at 0.6660 0.6061 0.3018; neighbours 2 Mn at 1.88–1.90 Å, 2 Ag at 2.24–2.40 Å
O ×1 at 0.8863 0.6178 0.1236; neighbours 3 Mn at 1.95–1.98 Å, 1 Ag at 2.37 Å
O ×1 at 0.6378 0.6415 0.8735; neighbours 3 Mn at 1.94–1.97 Å, 1 Ag at 2.30 Å
O ×1 at 0.4564 0.6583 0.0906; neighbours 2 Mn at 1.87–1.90 Å, 2 Ag at 2.27–2.32 Å
O ×1 at 0.2106 0.6739 0.9105; neighbours 2 Mn at 1.86–1.88 Å, 3 Ag at 2.15–2.66 Å
O ×1 at 0.4071 0.7155 0.6755; neighbours 2 Mn at 1.86 Å, 2 Ag at 2.14–2.75 Å
O ×1 at 0.9092 0.7992 0.3409; neighbours 2 Mn at 1.86–1.89 Å, 2 Ag at 2.28–2.76 Å
O ×1 at 0.7118 0.8378 0.1050; neighbours 2 Mn at 1.87 Å, 2 Ag at 2.14–2.33 Å
O ×1 at 0.9584 0.8487 0.9238; neighbours 2 Mn at 1.86–1.89 Å, 1 Ag at 2.29 Å
O ×1 at 0.1402 0.8721 0.1411; neighbours 3 Mn at 1.95–1.98 Å, 1 Ag at 2.35 Å
O ×1 at 0.3879 0.8945 0.8927; neighbours 3 Mn at 1.96–1.98 Å, 1 Ag at 2.68 Å
O ×1 at 0.1657 0.9065 0.7124; neighbours 2 Mn at 1.87–1.89 Å, 2 Ag at 2.37–2.39 Å
O ×1 at 0.3517 0.9231 0.4648; neighbours 2 Mn at 1.88 Å, 3 Ag at 2.15–2.73 Å
O ×1 at 0.5883 0.9597 0.6597; neighbours 2 Mn at 1.87–1.91 Å, 3 Ag at 2.30–2.75 Å
Volume 173.9 Å³ per formula unit, formation energy -1.190 eV/atom

---

### SrGd2Sc2O7
Space group I4/mmm (No. 139), 24 atoms in the conventional cell
Cell: a = 3.998 Å, c = 20.147 Å
Sr ×2 at 0.0000 0.0000 0.5000; neighbours 12 O at 2.83–3.02 Å
Gd ×4 at 0.0000 0.0000 0.6831; neighbours 9 O at 2.15–2.88 Å
Sc ×4 at 0.0000 0.0000 0.8984; neighbours 6 O at 2.01–2.19 Å
O ×2 at 0.0000 0.0000 0.0000; neighbours 2 Sc at 2.05 Å, 4 Sr at 2.83 Å
O ×4 at 0.0000 0.0000 0.7896; neighbours 5 Gd at 2.15–2.88 Å, 1 Sc at 2.19 Å
O ×8 at 0.5000 0.0000 0.8878; neighbours 2 Sc at 2.01 Å, 2 Gd at 2.46 Å, 2 Sr at 3.02 Å
Volume 161.0 Å³ per formula unit, formation energy -3.692 eV/atom
Same arrangement of atoms: BaEu2Mn2O7, RbK2Mn2F7, Ca2LaMn2O7, SrLa2Sc2O7

---

### NiTiP2O8
Space group R3 (No. 146), 108 atoms in the conventional cell
Cell: a = 8.495 Å, c = 20.242 Å
Ti ×3 at 0.3333 0.6667 0.0211; neighbours 6 O at 1.85–2.00 Å
Ti ×3 at 0.3333 0.6667 0.8092; neighbours 6 O at 1.86–2.02 Å
Ti ×3 at 0.3333 0.6667 0.3121; neighbours 6 O at 1.84–2.06 Å
Ni ×3 at 0.3333 0.6667 0.6646; neighbours 6 O at 2.07–2.13 Å
Ni ×3 at 0.3333 0.6667 0.5261; neighbours 6 O at 1.96–2.07 Å
Ni ×3 at 0.3333 0.6667 0.1649; neighbours 6 O at 2.12–2.13 Å
P ×9 at 0.6674 0.6294 0.0856; neighbours 4 O at 1.47–1.55 Å
P ×9 at 0.2960 0.2977 0.2494; neighbours 4 O at 1.51–1.54 Å
O ×9 at 0.5258 0.6733 0.3568; neighbours 1 P at 1.55 Å, 1 Ti at 1.84 Å
O ×9 at 0.8382 0.8184 0.0741; neighbours 1 P at 1.55 Å, 1 Ti at 2.02 Å, 1 Ni at 2.13 Å
O ×9 at 0.6682 0.5379 0.1474; neighbours 1 P at 1.47 Å, 1 Ni at 1.96 Å
O ×9 at 0.5024 0.6606 0.0883; neighbours 1 P at 1.55 Å, 1 Ti at 2.00 Å, 1 Ni at 2.13 Å
O ×9 at 0.1931 0.1890 0.1878; neighbours 1 P at 1.54 Å, 1 Ti at 1.86 Å
O ×9 at 0.4764 0.3099 0.2620; neighbours 1 P at 1.51 Å, 2 Ni at 2.07 Å
O ×9 at 0.3160 0.4870 0.2406; neighbours 1 P at 1.54 Å, 1 Ti at 2.06 Å, 1 Ni at 2.12 Å
O ×9 at 0.3600 0.4933 0.9754; neighbours 1 P at 1.53 Å, 1 Ti at 1.85 Å
Volume 140.6 Å³ per formula unit, formation energy -2.521 eV/atom
Same arrangement of atoms: CoVP2O8, FeVP2O8, CoTiP2O8, CrFeP2O8

---

### Na3SnCAsO7
Space group P2_1/m (No. 11), 26 atoms in the conventional cell
Cell: a = 5.565 Å, b = 7.076 Å, c = 9.621 Å, β = 98.24 °
Na ×2 at 0.2400 0.2500 0.4096; neighbours 5 O at 2.22–3.03 Å
Na ×4 at 0.7744 0.0090 0.2402; neighbours 5 O at 2.28–2.56 Å
Sn ×2 at 0.2391 0.7500 0.1573; neighbours 5 O at 2.17–2.66 Å
As ×2 at 0.2620 0.2500 0.1051; neighbours 4 O at 1.66–1.70 Å
C ×2 at 0.2175 0.7500 0.4514; neighbours 3 O at 1.27–1.32 Å
O ×2 at 0.8381 0.2500 0.4251; neighbours 1 C at 1.27 Å, 3 Na at 2.26–2.45 Å
O ×2 at 0.0426 0.7500 0.3431; neighbours 1 C at 1.32 Å, 1 Sn at 2.23 Å, 3 Na at 2.48–3.03 Å
O ×2 at 0.4358 0.7500 0.4256; neighbours 1 C at 1.27 Å, 1 Na at 2.22 Å, 1 Sn at 2.66 Å
O ×4 at 0.1618 0.0652 0.1928; neighbours 1 As at 1.69 Å, 2 Na at 2.30–2.45 Å, 1 Sn at 2.31 Å
O ×2 at 0.5627 0.2500 0.1214; neighbours 1 As at 1.66 Å, 2 Na at 2.28 Å
O ×2 at 0.8578 0.7500 0.0676; neighbours 1 As at 1.70 Å, 1 Sn at 2.17 Å, 2 Na at 2.56 Å
Volume 187.5 Å³ per formula unit, formation energy -1.795 eV/atom

---

### Co2NO6
Space group P2_1 (No. 4), 18 atoms in the conventional cell
Cell: a = 4.947 Å, b = 5.613 Å, c = 6.627 Å, β = 97.89 °
Co ×2 at 0.4994 0.7483 0.0013; neighbours 6 O at 1.87–1.91 Å
Co ×2 at 0.9885 0.9979 0.9979; neighbours 6 O at 1.85–1.99 Å
N ×2 at 0.7258 0.4916 0.3975; neighbours 3 O at 1.17–1.60 Å
O ×2 at 0.0502 0.9399 0.5347; neighbours 1 N at 1.17 Å
O ×2 at 0.6936 0.9991 0.1418; neighbours 3 Co at 1.85–1.88 Å
O ×2 at 0.5223 0.5387 0.4611; neighbours 1 N at 1.17 Å
O ×2 at 0.8036 0.7438 0.8627; neighbours 3 Co at 1.86–1.89 Å
O ×2 at 0.1926 0.7529 0.1379; neighbours 3 Co at 1.85–1.87 Å
O ×2 at 0.6914 0.4990 0.1540; neighbours 1 N at 1.60 Å, 3 Co at 1.90–1.99 Å
Volume 91.1 Å³ per formula unit, formation energy -0.662 eV/atom

---

### Cu2H3NO5
Space group P2_1 (No. 4), 22 atoms in the conventional cell
Cell: a = 5.595 Å, b = 6.003 Å, c = 6.622 Å, β = 96.31 °
Cu ×2 at 0.9944 0.7449 0.4993; neighbours 6 O at 1.97–2.40 Å
Cu ×2 at 0.4990 0.9935 0.5043; neighbours 4 O at 1.92–1.97 Å
H ×2 at 0.1149 0.4874 0.2303; neighbours 1 O at 0.97 Å
H ×2 at 0.8495 0.4727 0.7706; neighbours 1 O at 0.98 Å
H ×2 at 0.5251 0.7535 0.2069; neighbours 1 O at 0.97 Å
N ×2 at 0.3160 0.7977 0.9433; neighbours 2 O at 1.25 Å
O ×2 at 0.1630 0.4989 0.3756; neighbours 1 H at 0.97 Å, 3 Cu at 1.97–1.99 Å
O ×2 at 0.8360 0.4905 0.6221; neighbours 1 H at 0.98 Å, 3 Cu at 1.97–1.98 Å
O ×2 at 0.5968 0.7465 0.3473; neighbours 1 H at 0.97 Å, 3 Cu at 1.92–2.34 Å
O ×2 at 0.3261 0.7429 0.7610; neighbours 1 N at 1.26 Å, 1 Cu at 2.40 Å
O ×2 at 0.1262 0.8933 0.9794; neighbours 1 N at 1.25 Å
Volume 110.5 Å³ per formula unit, formation energy -0.764 eV/atom